## Crystal structures of LiMn2P2O8 (computed, from a machine-learned potential, ±7 meV/atom)

a) Pc, 165.3 Å³ per formula unit, energy above the lowest 85 meV/atom; a = 8.004 Å, b = 4.956 Å, c = 9.846 Å, β = 122.2 °
   Li: 4 O at 1.86–2.01 Å
   Mn: 4 to 5 O at 1.88–2.22 Å
   P: 4 O at 1.50–1.59 Å
   O: 1 P at 1.50–1.59 Å, 1 to 2 Mn at 1.88–2.22 Å, 0 to 1 Li at 1.86–2.01 Å
b) P-1, 144.6 Å³ per formula unit, energy above the lowest 0 meV/atom; a = 9.032 Å, b = 9.186 Å, c = 11.976 Å, α = 69.5 °, β = 69.1 °, γ = 85.7 °
   Li: 3 to 4 O at 1.87–2.16 Å
   Mn: 6 O at 1.85–2.39 Å
   P: 4 O at 1.50–1.57 Å
   O: 1 P at 1.50–1.57 Å, 1 to 2 Mn at 1.85–2.39 Å, 0 to 1 Li at 1.87–2.16 Å
c) P-1, 142.3 Å³ per formula unit, energy above the lowest 13 meV/atom; a = 8.540 Å, b = 8.905 Å, c = 12.380 Å, α = 105.4 °, β = 99.5 °, γ = 104.1 °
   Li: 3 to 5 O at 2.01–2.35 Å
   Mn: 6 O at 1.87–2.44 Å
   P: 4 O at 1.52–1.57 Å
   O: 1 P at 1.52–1.57 Å, 1 to 2 Mn at 1.87–2.44 Å, 0 to 2 Li at 2.01–2.35 Å
d) P1, 141.3 Å³ per formula unit, energy above the lowest 48 meV/atom; a = 7.195 Å, b = 8.165 Å, c = 14.435 Å, α = 90.9 °, β = 90.0 °, γ = 90.1 °
   Li: 4 O at 1.85–2.05 Å
   Mn: 6 O at 1.83–2.65 Å
   P: 4 O at 1.48–1.60 Å
   O: 1 P at 1.48–1.60 Å, 0 to 1 Li at 1.85–2.05 Å, 1 to 2 Mn at 1.83–2.65 Å
e) P1, 143.1 Å³ per formula unit, energy above the lowest 9 meV/atom; a = 8.551 Å, b = 9.012 Å, c = 12.317 Å, α = 105.0 °, β = 99.9 °, γ = 104.5 °
   Li: 3 to 5 O at 1.88–2.29 Å
   Mn: 6 O at 1.88–2.43 Å
   P: 4 O at 1.50–1.57 Å
   O: 1 P at 1.50–1.57 Å, 1 to 2 Mn at 1.88–2.43 Å, 0 to 1 Li at 1.88–2.29 Å
f) P1, 155.8 Å³ per formula unit, energy above the lowest 64 meV/atom; a = 4.803 Å, b = 7.930 Å, c = 8.509 Å, α = 105.4 °, β = 91.2 °, γ = 93.3 °
   Li: 4 O at 1.83–2.35 Å
   Mn: 4 to 6 O at 1.82–2.44 Å
   P: 4 O at 1.50–1.58 Å
   O: 1 P at 1.50–1.58 Å, 1 to 2 Mn at 1.82–2.44 Å, 0 to 1 Li at 1.83–2.35 Å